## Relaxed crystal structures (calculated, ±0.7 kcal/mol per atom)

V4O7
Space group P1 (No. 1), 22 atoms in the conventional cell
Cell: a = 5.801 Å, b = 6.252 Å, c = 7.737 Å, α = 84.61 °, β = 76.12 °, γ = 83.27 °
V ×1 at 0.9134 0.3738 0.6820; neighbours 6 O at 1.93–2.08 Å, 1 V at 2.67 Å
V ×1 at 0.0905 0.6284 0.3164; neighbours 6 O at 1.92–2.11 Å, 1 V at 2.69 Å
V ×1 at 0.6027 0.6274 0.1032; neighbours 5 O at 1.74–2.05 Å, 2 V at 2.87 Å
V ×1 at 0.4025 0.3735 0.8956; neighbours 5 O at 1.85–2.07 Å, 2 V at 2.86 Å
V ×1 at 0.7676 0.9204 0.7297; neighbours 5 O at 1.70–1.99 Å, 1 V at 2.83 Å
V ×1 at 0.2256 0.0805 0.2723; neighbours 5 O at 1.68–1.98 Å, 1 V at 2.86 Å
V ×1 at 0.6439 0.8184 0.4164; neighbours 6 O at 1.91–2.08 Å, 4 V at 2.69–2.87 Å
V ×1 at 0.3522 0.1709 0.5918; neighbours 6 O at 1.81–2.18 Å, 4 V at 2.67–2.86 Å
O ×1 at 0.6242 0.2137 0.6858; neighbours 4 V at 1.94–2.07 Å
O ×1 at 0.3799 0.7862 0.3085; neighbours 4 V at 1.95–2.05 Å
O ×1 at 0.4821 0.8816 0.6540; neighbours 3 V at 1.91–1.94 Å
O ×1 at 0.5043 0.1218 0.3631; neighbours 3 V at 1.81–2.02 Å
O ×1 at 0.2315 0.4252 0.7204; neighbours 3 V at 1.85–2.00 Å
O ×1 at 0.7814 0.5675 0.2563; neighbours 3 V at 1.74–2.06 Å
O ×1 at 0.2829 0.1448 0.0511; neighbours 2 V at 1.68–1.87 Å
O ×1 at 0.7129 0.8606 0.9533; neighbours 2 V at 1.70–1.85 Å
O ×1 at 0.1187 0.3271 0.4256; neighbours 4 V at 1.98–2.18 Å
O ×1 at 0.8727 0.6747 0.5739; neighbours 4 V at 1.99–2.11 Å
O ×1 at 0.2999 0.5615 0.0919; neighbours 3 V at 1.87–1.94 Å
O ×1 at 0.7104 0.4449 0.9102; neighbours 3 V at 1.90–1.93 Å
O ×1 at 0.9557 0.9272 0.3060; neighbours 3 V at 1.88–1.98 Å
O ×1 at 0.0453 0.0700 0.6922; neighbours 3 V at 1.91–1.96 Å
Volume 135.0 Å³ per formula unit, formation energy -592 kcal/mol

VO2
Space group P1 (No. 1), 24 atoms in the conventional cell
Cell: a = 2.926 Å, b = 8.538 Å, c = 10.611 Å, α = 89.98 °, β = 89.66 °, γ = 88.58 °
V ×1 at 0.3172 0.0615 0.8875; neighbours 6 O at 1.79–2.14 Å
V ×1 at 0.2489 0.0606 0.3919; neighbours 6 O at 1.76–2.04 Å
V ×1 at 0.2232 0.5577 0.1082; neighbours 6 O at 1.75–2.04 Å
V ×1 at 0.7347 0.4401 0.8921; neighbours 6 O at 1.76–2.04 Å
V ×1 at 0.2049 0.5619 0.6117; neighbours 6 O at 1.78–2.16 Å
V ×1 at 0.7723 0.4381 0.3886; neighbours 6 O at 1.80–2.13 Å
V ×1 at 0.8146 0.9395 0.1114; neighbours 6 O at 1.76–2.22 Å
V ×1 at 0.7607 0.9414 0.6076; neighbours 6 O at 1.75–2.04 Å
O ×1 at 0.7816 0.7119 0.6378; neighbours 3 V at 1.78–2.16 Å
O ×1 at 0.2078 0.2897 0.3624; neighbours 3 V at 1.80–2.13 Å
O ×1 at 0.2187 0.7871 0.1390; neighbours 3 V at 1.76–2.22 Å
O ×1 at 0.7249 0.2107 0.8616; neighbours 3 V at 1.79–2.14 Å
O ×1 at 0.7189 0.6129 0.9821; neighbours 3 V at 1.76–2.04 Å
O ×1 at 0.2335 0.3852 0.0183; neighbours 3 V at 1.75–2.04 Å
O ×1 at 0.2647 0.8872 0.4815; neighbours 3 V at 1.76–2.04 Å
O ×1 at 0.7427 0.1146 0.5185; neighbours 3 V at 1.75–2.04 Å
O ×1 at 0.2582 0.9796 0.7169; neighbours 3 V at 1.89–1.95 Å
O ×1 at 0.7533 0.0221 0.2829; neighbours 3 V at 1.89–1.96 Å
O ×1 at 0.7237 0.5191 0.2170; neighbours 3 V at 1.89–1.95 Å
O ×1 at 0.2360 0.4794 0.7834; neighbours 3 V at 1.89–1.95 Å
O ×1 at 0.7988 0.9253 0.9270; neighbours 3 V at 1.85–1.98 Å
O ×1 at 0.2812 0.0742 0.0722; neighbours 3 V at 1.85–1.97 Å
O ×1 at 0.2426 0.5742 0.4268; neighbours 3 V at 1.87–1.97 Å
O ×1 at 0.7368 0.4261 0.5735; neighbours 3 V at 1.86–1.97 Å
Volume 33.1 Å³ per formula unit, formation energy -166 kcal/mol